Lowest-energy products of mixtures of solids, 0 K (computed, from a machine-learned potential)

EuSe + HfSe2: no products of lower energy found
CF4 + EuF3: no products of lower energy found
3 In2S3 + 3 U -> 2 In + 4 InS + U3S5   -9.67 ± 1.6 eV
As2O5 + HgO -> HgAs2O6   -1.15 ± 0.15 eV
Gd2Se3 + Bi2Se3: no products of lower energy found
PmCl3 + In: no products of lower energy found
3 GeO2 + 4 Lu -> 3 Ge + 2 Lu2O3   -21.71 ± 0.3 eV
SnSe + MnSe: no products of lower energy found
5 TiF4 + Ta -> TaF5 + 5 TiF3   -5.10 ± 0.5 eV
SmI3 + BI3: no products of lower energy found

---

EuSe + Zr: no products of lower energy found
2 YbBr3 + Fe -> FeBr2 + 2 YbBr2   -6 ± 4 kcal/mol
VF5 + UF6: no products of lower energy found

---

EuSe + BaSe: no products of lower energy found
Cs2O + Ni: no products of lower energy found
4 ZnO + 3 B2O3 → Zn4B6O13   -2.21 ± 0.4 eV
MoSe2 + Sc2Se3: no products of lower energy found

---

EuSe + Dy2Se3 -> EuDy2Se4   -4 ± 5 kcal/mol
HgBr2 + Sr -> Hg + SrBr2   -131 ± 1.8 kcal/mol
NiSe + 3 PbSe2 -> 2 Se + NiSe2 + 3 PbSe   -10 ± 10 kcal/mol
5 PmBr3 + 2 Pr -> 5 PmBr2 + Pr2Br5   -87 ± 10 kcal/mol
2 ZnO + 2 Cs -> Zn + Cs2ZnO2   -9 ± 3 kcal/mol
3 OsCl4 + 4 Ga -> 3 Os + 4 GaCl3   -327 ± 9 kcal/mol
SrBr2 + ZrBr4: no products of lower energy found
Rb2O + Yb2O3 -> 2 RbYbO2   -29 ± 3 kcal/mol
Cs2Te + ZnTe: no products of lower energy found
LuBr3 + EuBr3: no products of lower energy found

---

Bond lengths by coordination number

| bond | neighbours | average length, median (Å) | average length, middle 80% (Å) | crystals | example |
| --- | --- | --- | --- | --- | --- |
| Eu(II)–Se | 8 | 3.21 | 3.11–3.28 | 6 | Nd2EuSe4 |

---

Reaction energies between solids at 0 K

EuSe + Sb2Se3 ⟶ EuSb2Se4   0.29 ± 0.2 eV
CsBr + AgBr ⟶ CsAgBr2   -0.06 ± 0.03 eV
2 NaCl + FeCl2 ⟶ Na2FeCl4   0.02 ± 0.05 eV
ScBr3 + 3 KBr ⟶ K3ScBr6   0.09 ± 0.07 eV
KF + SmF3 ⟶ KSmF4   -0.33 ± 0.04 eV
3 Er2S3 + Sm2S3 ⟶ 2 SmEr3S6   -0.30 ± 0.5 eV
Sb2S3 + 4 Pr2S3 ⟶ Pr8Sb2S15   -0.02 ± 0.6 eV
SrO + Dy2O3 ⟶ SrDy2O4   -0.12 ± 0.12 eV

---

Lowest-energy products of mixtures of solids, 0 K

EuSe + Cu: no products of lower energy found

Dy2O3 + Ir: no products of lower energy found

Tb2Se3 + Ho2Se3: no products of lower energy found

LiI + In: no products of lower energy found

PtF4 + 2 Cd = Pt + 2 CdF2
Formation energies (kJ/mol): PtF4 −604.6; Cd 0.0; Pt 0.0; CdF2 −705.4.
ΔE = 1×(0.0) + 2×(−705.4) − 1×(−604.6) − 2×(0.0) ≈ −806 ± 13 kJ/mol

RuSe2 + Sb2Se3: no products of lower energy found

SiBr4 + FeBr3: no products of lower energy found

Tm2Te3 + Cd: no products of lower energy found

PrBr3 + GdBr3: no products of lower energy found

Y2Te3 + Ga: no products of lower energy found

---

EuSe + Mn: no products of lower energy found
CeBr3 + SnBr2: no products of lower energy found
ThO2 + Sm: no products of lower energy found
4 PuSe2 + 4 FeSe -> Fe + 3 FeSe2 + 2 Pu2Se3   -92 ± 70 kJ/mol